Crystal structure (computed, from a machine-learned potential, ±0.07 eV/atom)

### MgAcZn2
Space group Fm-3m (No. 225), 16 atoms in the conventional cell
Cell: a = 7.245 Å
Ac ×4 at 0.0000 0.0000 0.0000; neighbours 8 Zn at 3.14 Å, 6 Mg at 3.62 Å, 12 Ac at 5.12 Å
Mg ×4 at 0.5000 0.0000 0.0000; neighbours 8 Zn at 3.14 Å, 6 Ac at 3.62 Å
Zn ×8 at 0.7500 0.2500 0.2500; neighbours 4 Ac at 3.14 Å, 4 Mg at 3.14 Å
Volume 95.1 Å³ per formula unit, formation energy -0.234 eV/atom
Same arrangement of atoms: TmNi2Sn